Relaxed crystal structures (calculated, ±5 kJ/mol per atom)

### Rb2TlAuI6
Space group Fm-3m (No. 225), 40 atoms in the conventional cell
Cell: a = 11.702 Å
Rb ×8 at 0.2500 0.2500 0.7500; neighbours 12 I at 4.14 Å
Tl ×4 at 0.0000 0.5000 0.5000; neighbours 6 I at 3.02 Å
Au ×4 at 0.0000 0.0000 0.5000; neighbours 6 I at 2.84 Å
I ×24 at 0.2577 0.0000 0.0000; neighbours 1 Au at 2.84 Å, 1 Tl at 3.02 Å, 4 Rb at 4.14 Å
Volume 400.6 Å³ per formula unit, formation energy -727 kJ/mol

---

### Rb2YAuI6
Space group Fm-3m (No. 225), 40 atoms in the conventional cell
Cell: a = 11.834 Å
Rb ×8 at 0.7500 0.7500 0.2500; neighbours 12 I at 4.18 Å
Y ×4 at 0.0000 0.0000 0.5000; neighbours 6 I at 2.98 Å
Au ×4 at 0.5000 0.0000 0.5000; neighbours 6 I at 2.94 Å
I ×24 at 0.7516 0.0000 0.0000; neighbours 1 Au at 2.94 Å, 1 Y at 2.98 Å, 4 Rb at 4.18 Å
Volume 414.3 Å³ per formula unit, formation energy -1188 kJ/mol

---

### AuTeI
Space group P2_1/c (No. 14), 12 atoms in the conventional cell
Cell: a = 7.120 Å, b = 7.567 Å, c = 7.261 Å, β = 105.52 °
Te ×4 at 0.8173 0.1312 0.0131; neighbours 3 Au at 2.64–2.68 Å
Au ×4 at 0.0289 0.1382 0.7653; neighbours 3 Te at 2.64–2.68 Å, 2 I at 2.67–3.44 Å
I ×4 at 0.3233 0.0944 0.6054; neighbours 2 Au at 2.67–3.44 Å
Volume 94.2 Å³ per formula unit, formation energy -18 kJ/mol

---

### AuTe2I
Space group Pmma (No. 51), 8 atoms in the conventional cell
Cell: a = 12.582 Å, b = 4.020 Å, c = 4.711 Å
Te ×4 at 0.0830 0.5000 0.6954; neighbours 2 Au at 2.68 Å, 1 Te at 2.78 Å
Au ×2 at 0.0000 0.0000 0.0000; neighbours 4 Te at 2.68 Å, 2 I at 3.32 Å
I ×2 at 0.7500 0.0000 0.7727; neighbours 2 Au at 3.32 Å
Volume 119.2 Å³ per formula unit, formation energy -25 kJ/mol

---

### Au3In
Space group Pmmn (No. 59), 8 atoms in the conventional cell, origin choice 2
Cell: a = 4.729 Å, b = 5.807 Å, c = 5.094 Å
In ×2 at 0.7500 0.7500 0.3328; neighbours 12 Au at 2.90–2.95 Å
Au ×2 at 0.2500 0.7500 0.6627; neighbours 4 In at 2.90 Å, 8 Au at 2.92–2.93 Å
Au ×4 at 0.2500 0.9983 0.1642; neighbours 8 Au at 2.88–2.93 Å, 4 In at 2.90–2.95 Å
Volume 69.9 Å³ per formula unit, formation energy -59 kJ/mol

---

### Au3In2
Space group P-3m1 (No. 164), 5 atoms in the conventional cell
Cell: a = 4.565 Å, c = 5.566 Å
In ×2 at 0.6667 0.3333 0.3278; neighbours 8 Au at 2.73–3.21 Å, 3 In at 3.26 Å
Au ×2 at 0.6667 0.3333 0.8174; neighbours 5 In at 2.73–2.84 Å, 6 Au at 2.82–3.33 Å
Au ×1 at 0.0000 0.0000 0.0000; neighbours 6 Au at 2.82 Å, 6 In at 3.21 Å
Volume 100.5 Å³ per formula unit, formation energy -82 kJ/mol